Relaxed crystal structures (calculated, ±0.05 eV/atom)

### SrH2P2O8
Space group P-1 (No. 2), 26 atoms in the conventional cell
Cell: a = 6.793 Å, b = 6.998 Å, c = 7.731 Å, α = 108.08 °, β = 95.53 °, γ = 109.81 °
Sr ×2 at 0.7703 0.7937 0.1012; neighbours 9 O at 2.51–2.73 Å
P ×2 at 0.7905 0.6759 0.5726; neighbours 4 O at 1.52–1.54 Å
P ×2 at 0.7277 0.2034 0.8953; neighbours 4 O at 1.49–1.59 Å
H ×2 at 0.8261 0.3076 0.6627; neighbours 1 O at 0.98 Å
H ×2 at 0.4979 0.8679 0.7187; neighbours 1 O at 0.97 Å
O ×2 at 0.6608 0.3867 0.9851; neighbours 1 P at 1.50 Å, 2 Sr at 2.51–2.69 Å
O ×2 at 0.8721 0.2501 0.7525; neighbours 1 H at 0.98 Å, 1 P at 1.58 Å, 1 Sr at 2.73 Å
O ×2 at 0.6733 0.6901 0.7313; neighbours 1 P at 1.52 Å, 1 Sr at 2.68 Å
O ×2 at 0.7543 0.4346 0.5224; neighbours 1 P at 1.54 Å
O ×2 at 0.8563 0.1313 0.0102; neighbours 1 P at 1.49 Å, 2 Sr at 2.57–2.69 Å
O ×2 at 0.0209 0.8393 0.6201; neighbours 1 P at 1.52 Å, 1 Sr at 2.60 Å
O ×2 at 0.7092 0.7346 0.4135; neighbours 1 P at 1.52 Å, 1 Sr at 2.62 Å
O ×2 at 0.5017 0.0136 0.7793; neighbours 1 H at 0.97 Å, 1 P at 1.59 Å, 1 Sr at 2.71 Å
Volume 160.1 Å³ per formula unit, formation energy -2.030 eV/atom

### SrHPO4
Space group Pbca (No. 61), 112 atoms in the conventional cell
Cell: a = 8.132 Å, b = 9.185 Å, c = 17.967 Å
Sr ×8 at 0.1232 0.3224 0.8745; neighbours 9 O at 2.50–2.87 Å
Sr ×8 at 0.8696 0.6825 0.8830; neighbours 9 O at 2.52–2.81 Å
P ×8 at 0.2510 0.0782 0.9957; neighbours 4 O at 1.52–1.60 Å
P ×8 at 0.5222 0.4795 0.7940; neighbours 4 O at 1.51–1.61 Å
H ×8 at 0.0861 0.8853 0.9993; neighbours 1 O at 1.01 Å
H ×8 at 0.7867 0.4221 0.7811; neighbours 1 O at 1.01 Å
O ×8 at 0.0908 0.1644 0.9950; neighbours 1 P at 1.52 Å, 2 Sr at 2.62 Å
O ×8 at 0.3462 0.1003 0.9240; neighbours 1 P at 1.52 Å, 3 Sr at 2.54–2.87 Å
O ×8 at 0.3471 0.1063 0.0668; neighbours 1 P at 1.52 Å, 3 Sr at 2.57–2.81 Å
O ×8 at 0.2077 0.9089 0.9983; neighbours 1 H at 1.01 Å, 1 P at 1.60 Å, 2 Sr at 2.64–2.73 Å
O ×8 at 0.5805 0.6203 0.8285; neighbours 1 P at 1.51 Å, 2 Sr at 2.61 Å
O ×8 at 0.6758 0.3730 0.7784; neighbours 1 H at 1.01 Å, 1 P at 1.61 Å, 2 Sr at 2.59–2.82 Å
O ×8 at 0.4490 0.5020 0.7160; neighbours 1 P at 1.54 Å, 2 Sr at 2.52–2.72 Å
O ×8 at 0.4137 0.3866 0.8428; neighbours 1 P at 1.51 Å, 2 Sr at 2.50–2.67 Å
Volume 83.9 Å³ per formula unit, formation energy -2.726 eV/atom

### SrH4P2O4
Space group C2/c (No. 15), 44 atoms in the conventional cell
Cell: a = 15.557 Å, b = 5.895 Å, c = 5.892 Å, β = 95.76 °
Sr ×4 at 0.5000 0.7512 0.2500; neighbours 8 O at 2.60 Å
P ×8 at 0.6385 0.2522 0.2873; neighbours 2 H at 1.40 Å, 2 O at 1.51 Å
H ×8 at 0.8030 0.3744 0.8267; neighbours 1 P at 1.40 Å
H ×8 at 0.6938 0.3865 0.4327; neighbours 1 P at 1.40 Å
O ×8 at 0.9137 0.9035 0.3812; neighbours 1 P at 1.51 Å, 2 Sr at 2.60 Å
O ×8 at 0.5885 0.9048 0.9282; neighbours 1 P at 1.51 Å, 2 Sr at 2.61 Å
Volume 134.4 Å³ per formula unit, formation energy -1.697 eV/atom

### SrV2H8P2O14
Space group Cc (No. 9), 108 atoms in the conventional cell
Cell: a = 8.993 Å, b = 8.975 Å, c = 12.736 Å, β = 100.61 °
Sr ×4 at 0.7705 0.6911 0.2230; neighbours 11 O at 2.52–3.37 Å
V ×4 at 0.6532 0.6085 0.5218; neighbours 6 O at 1.60–2.39 Å
V ×4 at 0.1263 0.6132 0.4310; neighbours 6 O at 1.60–2.33 Å
P ×4 at 0.8892 0.8581 0.4795; neighbours 4 O at 1.52–1.55 Å
P ×4 at 0.8887 0.3582 0.4770; neighbours 4 O at 1.53 Å
H ×4 at 0.7191 0.6436 0.7755; neighbours 1 O at 0.98 Å
H ×4 at 0.5717 0.5671 0.7191; neighbours 1 O at 0.99 Å
H ×4 at 0.0785 0.6622 0.1836; neighbours 1 O at 0.97 Å
H ×4 at 0.0521 0.5003 0.2223; neighbours 1 O at 0.98 Å
H ×4 at 0.3462 0.5292 0.1704; neighbours 1 O at 0.96 Å
H ×4 at 0.3575 0.4962 0.2925; neighbours 1 O at 0.98 Å
H ×4 at 0.9833 0.3235 0.2920; neighbours 1 O at 0.97 Å
H ×4 at 0.9351 0.2876 0.1676; neighbours 1 O at 0.98 Å
O ×4 at 0.6363 0.6145 0.3947; neighbours 1 V at 1.60 Å, 1 Sr at 2.77 Å
O ×4 at 0.8091 0.7718 0.5583; neighbours 1 P at 1.55 Å, 1 V at 2.02 Å
O ×4 at 0.0176 0.9436 0.5487; neighbours 1 P at 1.52 Å, 1 V at 1.99 Å, 1 Sr at 3.12 Å
O ×4 at 0.8166 0.4536 0.5546; neighbours 1 P at 1.54 Å, 1 V at 2.01 Å, 1 Sr at 2.61 Å
O ×4 at 0.9972 0.2536 0.5495; neighbours 1 P at 1.53 Å, 1 V at 1.99 Å, 1 Sr at 3.31 Å
O ×4 at 0.1630 0.6283 0.5582; neighbours 1 V at 1.60 Å, 1 Sr at 2.69 Å
O ×4 at 0.2779 0.4611 0.4077; neighbours 1 P at 1.53 Å, 1 V at 1.99 Å, 1 Sr at 3.37 Å
O ×4 at 0.7694 0.2706 0.3984; neighbours 1 P at 1.54 Å, 1 V at 2.01 Å
O ×4 at 0.9701 0.4530 0.4054; neighbours 1 P at 1.53 Å, 1 V at 1.99 Å
O ×4 at 0.9491 0.7532 0.4015; neighbours 1 P at 1.54 Å, 1 V at 2.01 Å, 1 Sr at 2.59 Å
O ×4 at 0.6772 0.5860 0.7111; neighbours 2 H at 0.98 Å, 1 V at 2.39 Å, 1 Sr at 2.62 Å
O ×4 at 0.0624 0.6050 0.2456; neighbours 2 H at 0.97 Å, 1 V at 2.33 Å, 1 Sr at 2.70 Å
O ×4 at 0.3868 0.4606 0.2268; neighbours 2 H at 0.96 Å, 1 Sr at 2.63 Å
O ×4 at 0.0193 0.3143 0.2250; neighbours 2 H at 0.97 Å, 1 Sr at 2.52 Å
Volume 252.6 Å³ per formula unit, formation energy -2.060 eV/atom


Relaxed crystal structure

TlH2PO4
Space group P2_1 (No. 4), 32 atoms in the conventional cell
Cell: a = 6.458 Å, b = 4.506 Å, c = 14.137 Å, β = 93.24 °
Tl ×2 at 0.7738 0.0230 0.8793; neighbours 6 O at 2.81–3.06 Å
Tl ×2 at 0.2275 0.9947 0.6234; neighbours 7 O at 2.68–3.12 Å
P ×2 at 0.7519 0.9700 0.1254; neighbours 4 O at 1.51–1.58 Å
P ×2 at 0.2868 0.0079 0.3757; neighbours 4 O at 1.51–1.58 Å
H ×2 at 0.5250 0.0165 0.2342; neighbours 1 O at 1.02 Å
H ×2 at 0.0419 0.0278 0.2615; neighbours 1 O at 1.01 Å
H ×2 at 0.7339 0.5228 0.0626; neighbours 1 O at 1.01 Å
H ×2 at 0.2754 0.4652 0.4360; neighbours 1 O at 1.01 Å
O ×2 at 0.5543 0.1030 0.1699; neighbours 1 H at 1.02 Å, 1 P at 1.57 Å, 1 Tl at 2.90 Å
O ×2 at 0.4786 0.8973 0.3306; neighbours 1 P at 1.51 Å, 1 Tl at 2.68 Å
O ×2 at 0.8930 0.8291 0.2012; neighbours 1 P at 1.51 Å, 2 Tl at 2.85–3.04 Å
O ×2 at 0.1389 0.1664 0.2986; neighbours 1 H at 1.01 Å, 1 P at 1.58 Å, 2 Tl at 3.05 Å
O ×2 at 0.6653 0.7221 0.0546; neighbours 1 H at 1.01 Å, 1 P at 1.58 Å, 1 Tl at 2.94 Å
O ×2 at 0.3499 0.2688 0.4455; neighbours 1 H at 1.01 Å, 1 P at 1.57 Å, 2 Tl at 2.95–3.12 Å
O ×2 at 0.8459 0.2122 0.0679; neighbours 1 P at 1.51 Å, 2 Tl at 2.81–2.89 Å
O ×2 at 0.1710 0.7732 0.4272; neighbours 1 P at 1.51 Å, 2 Tl at 2.92–2.95 Å
Volume 102.7 Å³ per formula unit, formation energy -1.716 eV/atom